Reactions of Sb2O3 with oxides of the alkali metals (calculated, ±4 kcal/mol)

element,reaction,reaction energy per formula unit formed (kcal/mol),change in volume (%)
K,2 K2O + Sb2O3 → K4Sb2O5,-102,4.7
Rb,2 Rb2O + Sb2O3 → Rb4Sb2O5,-110,6.1
Cs,2 Cs2O + Sb2O3 → Cs4Sb2O5,-103,5.0

---

Reactions of Sb2Se3 with selenides of the alkali metals (±5 kcal/mol)

Na: reaction 3 Na2Se + Sb2Se3 -> 2 Na3SbSe3; energy per formula unit of product −11 kcal/mol. K: reaction 3 K2Se + Sb2Se3 -> 2 K3SbSe3; energy per formula unit of product −30 kcal/mol. Rb: reaction 3 Rb2Se + Sb2Se3 -> 2 Rb3SbSe3; energy per formula unit of product −33 kcal/mol. Cs: reaction 3 Cs2Se + Sb2Se3 -> 2 Cs3SbSe3; energy per formula unit of product −35 kcal/mol.

---

Reactions of ScCl3 with chlorides of the alkali metals (±0.07 eV)

| element | reaction | energy per formula unit of product (eV) |
| --- | --- | --- |
| Li | 3 LiCl + ScCl3 ⟶ Li3ScCl6 | 0.01 |
| Na | 3 NaCl + ScCl3 ⟶ Na3ScCl6 | -0.07 |
| K | 3 KCl + ScCl3 ⟶ K3ScCl6 | -0.58 |
| Rb | 3 RbCl + ScCl3 ⟶ Rb3ScCl6 | -0.08 |
| Cs | 3 CsCl + ScCl3 ⟶ Cs3ScCl6 | -0.98 |

---

Reactions of Tl2O3 with oxides of the alkali metals (±1.5 kcal/mol)

Li: reaction Li2O + Tl2O3 -> 2 LiTlO2; reaction energy per formula unit formed -2 kcal/mol; change in volume 5.9 %. Na: reaction Na2O + Tl2O3 -> 2 NaTlO2; reaction energy per formula unit formed -19 kcal/mol; change in volume -7.3 %. K: reaction K2O + Tl2O3 -> 2 KTlO2; reaction energy per formula unit formed -24 kcal/mol; change in volume -10.2 %. Rb: reaction Rb2O + Tl2O3 -> 2 RbTlO2; reaction energy per formula unit formed -23 kcal/mol; change in volume -11.6 %. Cs: reaction Cs2O + Tl2O3 -> 2 CsTlO2; reaction energy per formula unit formed -16 kcal/mol; change in volume -15.4 %.

---

Reactions of Tm2O3 with oxides of the alkali metals (±0.07 eV)

element	reaction	reaction energy per formula unit formed (eV)
Li	Li2O + Tm2O3 → 2 LiTmO2	-0.05
Na	Na2O + Tm2O3 → 2 NaTmO2	-0.60
K	K2O + Tm2O3 → 2 KTmO2	-0.75
Rb	Rb2O + Tm2O3 → 2 RbTmO2	-0.67
Cs	Cs2O + Tm2O3 → 2 CsTmO2	-0.36

---

Reactions of YBr3 with bromides of the alkali metals

| element | reaction | reaction energy per formula unit formed (eV) |
| --- | --- | --- |
| Li | 3 LiBr + YBr3 -> Li3YBr6 | 0.06 |
| Na | 3 NaBr + YBr3 -> Na3YBr6 | 0.07 |
| Rb | 3 RbBr + YBr3 -> Rb3YBr6 | 0.38 |
| Cs | 3 CsBr + YBr3 -> Cs3YBr6 | 0.17 |